Reactions of MgO with oxides of the 3d metals (calculated, machine-learned potential, ±3 kcal/mol)

| element | reaction | energy per formula unit of product (kcal/mol) | change in volume (%) |
| --- | --- | --- | --- |
| Sc | Sc2O3 + MgO = MgSc2O4 | 7 | 7.3 |
| Cr | Cr2O3 + MgO = MgCr2O4 | -9 | 8.4 |
| Fe | Fe2O3 + MgO = MgFe2O4 | -1 | 6.8 |

EO2 in Pbcn (No. 60): E = Ti, Zr and Hf (±0.7 kcal/mol per atom)

compound,a (Å),b (Å),c (Å),volume per formula unit (Å³),energy of formation (kcal/mol)
TiO2,4.521,5.492,14.815,30.7,-226
ZrO2,4.848,5.818,16.070,37.8,-258
HfO2,4.819,5.800,15.984,37.2,-265

Average Na voltages between lowest structures, 0 K

composition without Na	step	Na per unit of it	voltage against Na metal (V)	± (V)
Ca9CoP7O28	Ca9CoP7O28 to NaCa9CoP7O28	0 to 1	4.47	0.3
Ca9MnP7O28	Ca9MnP7O28 to NaCa9MnP7O28	0 to 1	3.72	0.3
CeTi2O6	CeTi2O6 to NaCeTi2O6	0 to 1	2.10	0.14
CoCAsO7	Na2CoCAsO7 to Na3CoCAsO7	2 to 3	3.71	0.15

Relaxed crystal structures (±5 kJ/mol per atom)

AgNdH10C20N6O8
Space group C2/c (No. 15), 184 atoms in the conventional cell
Cell: a = 14.257 Å, b = 17.007 Å, c = 9.224 Å, β = 117.02 °
Nd ×4 at 0.0000 0.4074 0.7500; neighbours 8 O at 2.34–2.55 Å
Ag ×4 at 0.0000 0.8616 0.2500; neighbours 2 N at 2.09 Å
H ×8 at 0.2478 0.3158 0.1240; neighbours 1 C at 1.08 Å
H ×8 at 0.9220 0.7581 0.6293; neighbours 1 C at 1.08 Å
H ×8 at 0.1985 0.4493 0.4771; neighbours 1 C at 1.08 Å
H ×8 at 0.8979 0.7710 0.8773; neighbours 1 C at 1.08 Å
H ×8 at 0.3251 0.5037 0.7092; neighbours 1 C at 1.08 Å
C ×8 at 0.2652 0.3264 0.2496; neighbours 1 H at 1.08 Å, 2 C at 1.39 Å
C ×8 at 0.8382 0.7794 0.3733; neighbours 3 C at 1.39–1.50 Å
C ×8 at 0.8640 0.7948 0.5355; neighbours 1 H at 1.08 Å, 2 C at 1.39 Å
C ×8 at 0.3151 0.3568 0.5718; neighbours 2 C at 1.39 Å, 1 N at 1.42 Å
C ×8 at 0.2386 0.4018 0.4498; neighbours 1 H at 1.08 Å, 2 C at 1.39 Å
C ×8 at 0.2150 0.3871 0.2885; neighbours 3 C at 1.39–1.50 Å
C ×8 at 0.8871 0.8338 0.8729; neighbours 1 H at 1.08 Å, 2 N at 1.31–1.35 Å
C ×8 at 0.3493 0.4539 0.7901; neighbours 1 H at 1.08 Å, 2 N at 1.30–1.37 Å
C ×8 at 0.8939 0.7145 0.3341; neighbours 2 O at 1.26 Å, 1 C at 1.50 Å
C ×8 at 0.1416 0.4419 0.1585; neighbours 2 O at 1.25 Å, 1 C at 1.50 Å
N ×8 at 0.3471 0.3786 0.7367; neighbours 3 C at 1.35–1.42 Å
N ×8 at 0.9109 0.8793 0.9996; neighbours 1 C at 1.31 Å, 1 N at 1.38 Å, 1 Ag at 2.09 Å
N ×8 at 0.3867 0.4560 0.9479; neighbours 1 C at 1.30 Å, 1 N at 1.38 Å
O ×8 at 0.8743 0.7044 0.1870; neighbours 1 C at 1.27 Å, 1 Nd at 2.49 Å
O ×8 at 0.9596 0.6730 0.4481; neighbours 1 C at 1.26 Å, 1 Nd at 2.55 Å
O ×8 at 0.1355 0.4348 0.0192; neighbours 1 C at 1.25 Å, 1 Nd at 2.40 Å
O ×8 at 0.0964 0.4940 0.1999; neighbours 1 C at 1.25 Å, 1 Nd at 2.34 Å
Volume 498.1 Å³ per formula unit, formation energy -1882 kJ/mol

---

Li3MnVP3O12
Space group P-1 (No. 2), 40 atoms in the conventional cell
Cell: a = 8.294 Å, b = 8.353 Å, c = 8.560 Å, α = 117.73 °, β = 91.98 °, γ = 118.59 °
Li ×2 at 0.9260 0.5087 0.8147; neighbours 4 O at 1.93–2.19 Å
Li ×2 at 0.3116 0.2567 0.4396; neighbours 4 O at 1.94–2.07 Å
Li ×2 at 0.3780 0.6191 0.8900; neighbours 6 O at 2.04–2.46 Å
Mn ×2 at 0.8505 0.7885 0.1402; neighbours 6 O at 1.89–2.31 Å
V ×2 at 0.3550 0.7756 0.6382; neighbours 6 O at 1.91–2.06 Å
P ×2 at 0.5178 0.2810 0.7359; neighbours 4 O at 1.51–1.55 Å
P ×2 at 0.7540 0.0232 0.9765; neighbours 4 O at 1.53 Å
P ×2 at 0.9550 0.6992 0.4400; neighbours 4 O at 1.51–1.56 Å
O ×2 at 0.7055 0.4275 0.9014; neighbours 1 P at 1.53 Å, 2 Li at 1.93–2.07 Å, 1 Mn at 2.31 Å
O ×2 at 0.3702 0.3413 0.7941; neighbours 1 P at 1.55 Å, 1 Mn at 1.89 Å, 1 Li at 2.04 Å
O ×2 at 0.7141 0.8458 0.0126; neighbours 1 P at 1.54 Å, 1 Mn at 1.90 Å, 1 Li at 2.31 Å
O ×2 at 0.7049 0.1749 0.1172; neighbours 1 P at 1.53 Å, 1 V at 2.06 Å, 1 Li at 2.16 Å
O ×2 at 0.5546 0.3249 0.5818; neighbours 1 P at 1.53 Å, 1 Li at 1.99 Å, 1 V at 2.01 Å
O ×2 at 0.9626 0.6986 0.2584; neighbours 1 P at 1.56 Å, 1 Mn at 1.94 Å, 2 Li at 2.19–2.46 Å
O ×2 at 0.9666 0.1704 0.9967; neighbours 1 P at 1.54 Å, 1 Mn at 1.95 Å, 1 Li at 2.04 Å
O ×2 at 0.0148 0.0996 0.3918; neighbours 1 P at 1.51 Å, 1 Li at 2.07 Å, 1 Mn at 2.11 Å
O ×2 at 0.8976 0.3553 0.5381; neighbours 1 P at 1.53 Å, 1 V at 1.98 Å, 1 Li at 2.04 Å
O ×2 at 0.6252 0.8958 0.7737; neighbours 1 P at 1.53 Å, 1 Li at 1.94 Å, 1 V at 1.99 Å
O ×2 at 0.2553 0.4851 0.6007; neighbours 1 P at 1.56 Å, 1 V at 2.00 Å, 2 Li at 2.05–2.14 Å
O ×2 at 0.5698 0.9546 0.3331; neighbours 1 P at 1.51 Å, 1 V at 1.91 Å
Volume 217.5 Å³ per formula unit, formation energy -4925 kJ/mol

Reactions of Cs2O with oxides of the lanthanides (±11 kJ/mol)

element,reaction,reaction energy per formula unit formed (kJ/mol)
La,La2O3 + 3 Cs2O ⟶ 2 Cs3LaO3,1
Dy,Dy2O3 + 3 Cs2O ⟶ 2 Cs3DyO3,-22
Ho,Ho2O3 + 3 Cs2O ⟶ 2 Cs3HoO3,-28
Er,Er2O3 + 3 Cs2O ⟶ 2 Cs3ErO3,-30
Tm,Tm2O3 + 3 Cs2O ⟶ 2 Cs3TmO3,-35

Reactions of MoO3 with oxides of the alkaline earth metals (±10 kJ/mol)

element  reaction             reaction energy per formula unit formed (kJ/mol)
Mg       MgO + MoO3 = MgMoO4  -55
Ca       CaO + MoO3 = CaMoO4  -170
Sr       SrO + MoO3 = SrMoO4  -224
Ba       BaO + MoO3 = BaMoO4  -260

Reactions of Tm2O3 with oxides of group 5 (±2 kcal/mol)

element,reaction,reaction energy per formula unit formed (kcal/mol)
V,V2O5 + Tm2O3 -> 2 TmVO4,-28
Nb,Nb2O5 + Tm2O3 -> 2 TmNbO4,-22
Ta,Ta2O5 + Tm2O3 -> 2 TmTaO4,-20

Reactions of EuO with oxides of the 5d metals (±0.08 eV)

- Hf: reaction HfO2 + EuO ⟶ EuHfO3, energy per formula unit of product -0.55 eV
- W: reaction WO2 + EuO ⟶ EuWO3, energy per formula unit of product -0.55 eV
- Re: reaction ReO2 + EuO ⟶ EuReO3, energy per formula unit of product -0.33 eV
- Os: reaction OsO2 + EuO ⟶ EuOsO3, energy per formula unit of product -0.26 eV
- Ir: reaction IrO2 + EuO ⟶ EuIrO3, energy per formula unit of product 0.22 eV
- Pt: reaction PtO2 + EuO ⟶ EuPtO3, energy per formula unit of product 0.01 eV